Polymorphs of Ce2Fe2S5 (calculated, from a machine-learned potential, ±6 kJ/mol)

a) Cmc2_1, 177.3 Å³ per formula unit, energy above the lowest 0.0 kJ/mol
   Ce: 8 to 9 S at 2.89–3.79 Å
   Fe: 5 to 6 S at 2.30–2.69 Å
   S: 1 to 3 Fe at 2.30–2.69 Å, 3 to 4 Ce at 2.89–3.79 Å

b) Cmc2_1, 190.2 Å³ per formula unit, energy above the lowest 90.8 kJ/mol
   Ce: 8 to 9 S at 2.81–3.86 Å
   Fe: 4 to 5 S at 2.21–2.63 Å
   S: 1 to 2 Fe at 2.21–2.63 Å, 3 to 4 Ce at 2.81–3.86 Å

* * *

Polymorphs of Ce2Fe17 (±7 meV/atom)

1) P6_3/mmc, 260.9 Å³ per formula unit, energy above the lowest 0 meV/atom; a = 8.497 Å, c = 8.347 Å
   Ce (0.000, 0.000, 0.250): 18 Fe at 3.00–3.29 Å, 5 Ce at 4.17–4.91 Å
   Ce (0.333, 0.667, 0.750): 20 Fe at 2.98–3.22 Å, 3 Ce at 4.91 Å
   Fe (0.333, 0.667, 0.393): 13 Fe at 2.38–2.76 Å, 1 Ce at 2.98 Å
   Fe (0.500, 0.500, 0.500): 10 Fe at 2.46–2.61 Å, 2 Ce at 3.22 Å
   Fe (0.330, 0.372, 0.250): 11 Fe at 2.44–3.52 Å, 2 Ce at 3.00–3.04 Å
   Fe (0.166, 0.834, 0.514): 9 Fe at 2.46–2.66 Å, 3 Ce at 3.14–3.29 Å
2) R-3m, 261.0 Å³ per formula unit, energy above the lowest 0 meV/atom; a = 8.501 Å, c = 12.512 Å
   Ce (0.333, 0.667, 0.326): 19 Fe at 3.02–3.28 Å, 4 Ce at 3.98–4.91 Å
   Fe (0.166, 0.332, 0.176): 9 Fe at 2.45–2.64 Å, 3 Ce at 3.09–3.24 Å
   Fe (0.333, 0.667, 0.762): 13 Fe at 2.39–2.76 Å, 1 Ce at 3.07 Å
   Fe (0.833, 0.667, 0.167): 10 Fe at 2.45–2.61 Å, 2 Ce at 3.28 Å
   Fe (0.960, 0.333, 0.333): 11 Fe at 2.45–3.52 Å, 2 Ce at 3.02 Å

* * *

Polymorphs of CeNi3Ga2 (±4 kJ/mol)

a) P-62m, 92.5 Å³ per formula unit, relative energy 0.0 kJ/mol
   Ce: 9 Ni at 3.05–3.15 Å, 9 Ga at 3.24–3.28 Å, 2 Ce at 4.10 Å
   Ce: 12 Ni at 2.85–3.29 Å, 6 Ga at 3.18 Å, 2 Ce at 4.10 Å
   Ga: 6 Ni at 2.38–2.62 Å, 2 Ga at 3.01 Å, 4 Ce at 3.28 Å
   Ga: 6 Ni at 2.43–2.50 Å, 2 Ga at 3.01 Å, 4 Ce at 3.18–3.24 Å
   Ni: 4 Ga at 2.38–2.46 Å, 4 Ni at 2.58–3.10 Å, 3 Ce at 2.85–3.05 Å
   Ni: 4 Ga at 2.50–2.62 Å, 4 Ni at 2.58 Å, 4 Ce at 3.15–3.29 Å
b) Cmmm, 90.9 Å³ per formula unit, relative energy 10.3 kJ/mol
   Ce: 10 Ni at 2.87–3.30 Å, 8 Ga at 3.23 Å, 6 Ce at 4.08–5.02 Å
   Ga: 6 Ni at 2.51 Å, 2 Ga at 2.59 Å, 4 Ce at 3.23 Å
   Ni: 5 Ni at 2.49–2.97 Å, 4 Ga at 2.52 Å, 3 Ce at 2.87–2.96 Å
   Ni: 4 Ni at 2.49 Å, 4 Ga at 2.51 Å, 4 Ce at 3.30 Å

* * *

Crystal structure (±0.05 eV per atom)

### Ce2CoGa9Ge2
Space group P4/nmm (No. 129), 28 atoms in the conventional cell, origin choice 2
Cell: a = 5.957 Å, c = 14.816 Å
Ce ×4 at 0.2500 0.7500 0.7546; neighbours 4 Ge at 2.98–3.13 Å, 10 Ga at 3.17–3.33 Å, 1 Co at 3.64 Å, 4 Ce at 4.21 Å
Ga ×8 at 0.0157 0.0157 0.9140; neighbours 2 Co at 2.46 Å, 3 Ga at 2.56–2.79 Å, 1 Ge at 2.65 Å, 2 Ce at 3.17 Å
Ga ×8 at 0.0292 0.0292 0.5842; neighbours 4 Ga at 2.54–2.63 Å, 2 Ce at 3.30 Å
Ga ×2 at 0.2500 0.2500 0.3463; neighbours 1 Ge at 2.44 Å, 4 Ga at 2.57 Å, 4 Ce at 3.33 Å
Co ×2 at 0.2500 0.7500 0.0000; neighbours 8 Ga at 2.46 Å, 2 Ce at 3.64 Å
Ge ×2 at 0.2500 0.2500 0.1813; neighbours 5 Ga at 2.44–2.65 Å, 4 Ce at 3.13 Å
Ge ×2 at 0.2500 0.2500 0.7557; neighbours 4 Ce at 2.98 Å
Volume 262.9 Å³ per formula unit, formation energy -6.35 eV per formula unit
Same arrangement of atoms: Sm2NiGa9Ge2

* * *

Polymorphs of CeGaGe (±0.5 kcal/mol)

A) Imma, 66.9 Å³ per formula unit, energy above the lowest 1.8 kcal/mol
   Ce: 6 Ge at 3.20–3.25 Å, 6 Ga at 3.24–3.31 Å, 8 Ce at 4.13–4.34 Å
   Ga: 2 Ga at 2.42 Å, 1 Ge at 2.42 Å, 6 Ce at 3.24–3.31 Å
   Ge: 1 Ga at 2.42 Å, 2 Ge at 2.50 Å, 6 Ce at 3.20–3.25 Å

B) I4_1md, 66.2 Å³ per formula unit, energy above the lowest 0.0 kcal/mol
   Ce: 6 Ge at 3.22–3.26 Å, 6 Ga at 3.23–3.25 Å, 8 Ce at 4.21–4.27 Å
   Ga: 3 Ge at 2.42–2.45 Å, 6 Ce at 3.23–3.25 Å
   Ge: 3 Ga at 2.42–2.45 Å, 6 Ce at 3.22–3.26 Å

* * *

Polymorphs of CeGaSi (±7 meV/atom)

1) I4_1md, 63.6 Å³ per formula unit, relative energy 6 meV/atom; a = 4.216 Å, c = 14.307 Å
   Ce (0.500, 0.500, 0.083): 6 Si at 3.18–3.21 Å, 6 Ga at 3.19–3.21 Å, 8 Ce at 4.15–4.22 Å
   Ga (0.000, 0.000, 0.166): 3 Si at 2.39–2.42 Å, 6 Ce at 3.19–3.21 Å
   Si (0.500, 0.500, 0.499): 3 Ga at 2.39–2.42 Å, 6 Ce at 3.18–3.21 Å

2) Imma, 62.8 Å³ per formula unit, relative energy 0 meV/atom; a = 4.166 Å, b = 4.254 Å, c = 14.182 Å
   Ce (0.000, 0.750, 0.631): 6 Si at 3.10–3.18 Å, 6 Ga at 3.21–3.24 Å, 8 Ce at 3.97–4.28 Å
   Ga (0.500, 0.250, 0.541): 1 Si at 2.39 Å, 2 Ga at 2.43 Å, 6 Ce at 3.21–3.24 Å
   Si (0.500, 0.250, 0.710): 2 Si at 2.38 Å, 1 Ga at 2.39 Å, 6 Ce at 3.10–3.18 Å